Crystal structures of NaMg6Si (calculated, ±5 kJ/mol)

A) Amm2, 174.7 Å³ per formula unit, energy above the lowest 0.0 kJ/mol; a = 5.012 Å, b = 6.358 Å, c = 10.963 Å
   Na (0.000, 0.500, 0.171): 10 Mg at 3.09–3.25 Å, 2 Si at 3.13 Å
   Mg (0.500, 0.244, 0.081): 1 Si at 3.06 Å, 8 Mg at 3.09–3.25 Å, 2 Na at 3.14 Å
   Mg (0.500, 0.500, 0.832): 10 Mg at 3.11–3.18 Å
   Mg (0.000, 0.243, 0.915): 2 Si at 3.05 Å, 8 Mg at 3.09–3.27 Å, 2 Na at 3.09–3.25 Å
   Mg (0.000, 0.500, 0.664): 10 Mg at 3.09–3.19 Å, 2 Na at 3.18 Å
   Si (0.500, 0.500, 0.341): 6 Mg at 3.05 Å, 2 Na at 3.13 Å

B) Amm2, 174.7 Å³ per formula unit, energy above the lowest 1.5 kJ/mol; a = 5.027 Å, b = 6.307 Å, c = 11.023 Å
   Na (0.000, 0.500, 0.167): 10 Mg at 3.12–3.19 Å, 2 Si at 3.15 Å
   Mg (0.000, 0.253, 0.416): 8 Mg at 3.09–3.19 Å, 1 Si at 3.12 Å, 2 Na at 3.16–3.19 Å
   Mg (0.500, 0.758, 0.086): 8 Mg at 3.05–3.26 Å, 2 Si at 3.05 Å, 2 Na at 3.12 Å
   Mg (0.500, 0.000, 0.331): 10 Mg at 3.10–3.25 Å, 2 Si at 3.14 Å
   Mg (0.500, 0.500, 0.337): 10 Mg at 3.09–3.21 Å, 2 Na at 3.14 Å
   Si (0.000, 0.000, 0.161): 8 Mg at 3.05–3.14 Å, 2 Na at 3.15 Å

Crystal structures of NaMg6SiO8 (±7 meV/atom)

1) Amm2, 154.6 Å³ per formula unit, relative energy 9 meV/atom; a = 8.229 Å, b = 6.177 Å, c = 6.082 Å
   Na: 6 O at 2.17–2.30 Å
   Mg: 6 O at 2.00–2.29 Å
   Si: 4 O at 1.69–1.82 Å
   O: 0 to 1 Si at 1.69–1.82 Å, 4 to 6 Mg at 2.00–2.29 Å, 0 to 2 Na at 2.17–2.30 Å

2) Cm, 154.8 Å³ per formula unit, relative energy 0 meV/atom; a = 6.025 Å, b = 6.093 Å, c = 8.433 Å, β = 90.1 °
   Na: 6 O at 2.12–2.23 Å
   Mg: 6 O at 2.00–2.30 Å
   Si: 3 O at 1.63–1.84 Å
   O: 2 to 6 Mg at 2.00–2.30 Å, 0 to 1 Si at 1.63–1.84 Å, 0 to 2 Na at 2.12–2.23 Å

NaXSi2O6 in C2/c (No. 15): X = Sc, V, Cr, Mn and Fe (±0.03 eV/atom)

compound   a (Å)  b (Å)  c (Å)  β (°)  volume per formula unit (Å³)  energy of formation (eV/atom)
NaScSi2O6  9.816  9.010  5.339  107.4  112.7                         -3.309
NaVSi2O6   9.608  8.684  5.281  106.7  105.5                         -2.931
NaCrSi2O6  9.548  8.675  5.255  107.6  103.7                         -2.873
NaMnSi2O6  9.477  8.579  5.340  105.2  104.7                         -2.779
NaFeSi2O6  9.623  8.750  5.279  107.5  106.0                         -2.711

NaXSi2O6 in C2/c (No. 15): X = Al, Ga and In

compound   a (Å)  b (Å)  c (Å)  β (°)  formation energy (eV/atom)
NaAlSi2O6  9.390  8.530  5.208  107.6  -3.166
NaGaSi2O6  9.520  8.661  5.256  107.7  -2.854
NaInSi2O6  9.875  9.083  5.359  107.5  -2.769

Relaxed crystal structures (±3 kJ/mol per atom)

Na14Mg2Sn6Si9S3O48
Space group P1 (No. 1), 246 atoms in the conventional cell
Cell: a = 8.929 Å, b = 15.441 Å, c = 21.874 Å, α = 90.07 °, β = 90.04 °, γ = 90.02 °
Na: neighbours 6 to 9 O at 2.21–3.04 Å
Mg: neighbours 5 to 6 O at 1.94–2.48 Å
Si: neighbours 4 O at 1.57–1.67 Å
Sn: neighbours 6 O at 1.93–2.56 Å
S: neighbours 4 O at 1.44–1.50 Å
O: neighbours 0 to 1 Si at 1.57–1.67 Å, 0 to 1 Sn at 1.93–2.56 Å, 0 to 4 Na at 2.21–3.04 Å, 0 to 1 S at 1.44–1.50 Å, 0 to 1 Mg at 1.94–2.48 Å
Volume 1005.3 Å³ per formula unit, formation energy -19154 kJ/mol

---

Na6MgSn7Si6S6O48
Space group P1 (No. 1), 222 atoms in the conventional cell
Cell: a = 8.607 Å, b = 14.916 Å, c = 22.524 Å, α = 90.45 °, β = 90.13 °, γ = 90.06 °
Na: neighbours 5 to 8 O at 2.15–3.04 Å
Mg: neighbours 6 O at 1.93–2.17 Å
Si: neighbours 4 O at 1.56–1.66 Å
Sn: neighbours 6 O at 1.91–2.30 Å
S: neighbours 4 O at 1.43–1.50 Å
O: neighbours 0 to 1 Si at 1.56–1.66 Å, 0 to 1 Sn at 1.91–2.30 Å, 0 to 1 S at 1.43–1.50 Å, 0 to 3 Na at 2.15–3.04 Å, 0 to 1 Mg at 1.93–2.17 Å
Volume 963.8 Å³ per formula unit, formation energy -15395 kJ/mol

---

Na10Mg2Sn6Si7S5O48
Space group P1 (No. 1), 234 atoms in the conventional cell
Cell: a = 8.792 Å, b = 15.218 Å, c = 22.271 Å, α = 90.41 °, β = 90.01 °, γ = 90.00 °
Na: neighbours 5 to 8 O at 2.20–3.03 Å
Mg: neighbours 6 O at 1.91–2.30 Å
Si: neighbours 4 O at 1.57–1.66 Å
Sn: neighbours 6 O at 1.92–2.57 Å
S: neighbours 4 O at 1.43–1.51 Å
O: neighbours 0 to 1 S at 1.43–1.51 Å, 0 to 1 Sn at 1.92–2.57 Å, 0 to 3 Na at 2.20–3.03 Å, 0 to 1 Si at 1.57–1.66 Å, 0 to 1 Mg at 1.91–2.30 Å
Volume 993.3 Å³ per formula unit, formation energy -17246 kJ/mol

---

Na10Mg4Sn4Si5S7O48
Space group P1 (No. 1), 234 atoms in the conventional cell
Cell: a = 8.763 Å, b = 15.240 Å, c = 21.959 Å, α = 89.90 °, β = 89.84 °, γ = 89.95 °
Na: neighbours 5 to 9 O at 2.22–3.05 Å
Mg: neighbours 6 O at 1.92–2.37 Å
Si: neighbours 4 O at 1.57–1.71 Å
Sn: neighbours 6 O at 1.90–2.25 Å
S: neighbours 4 O at 1.43–1.52 Å
O: neighbours 0 to 1 Si at 1.57–1.71 Å, 0 to 1 Mg at 1.92–2.37 Å, 0 to 3 Na at 2.22–3.05 Å, 0 to 1 S at 1.43–1.52 Å, 0 to 1 Sn at 1.90–2.25 Å
Volume 977.5 Å³ per formula unit, formation energy -16733 kJ/mol

---

Na30Mg16Ta8Si15S21O144
Space group P1 (No. 1), 234 atoms in the conventional cell
Cell: a = 8.729 Å, b = 15.207 Å, c = 22.174 Å, α = 89.85 °, β = 89.84 °, γ = 89.93 °
Na: neighbours 5 to 8 O at 2.19–3.03 Å
Mg: neighbours 5 to 6 O at 1.92–2.54 Å
Ta: neighbours 6 O at 1.84–2.24 Å
Si: neighbours 4 O at 1.56–1.70 Å
S: neighbours 4 O at 1.44–1.54 Å
O: neighbours 0 to 1 Si at 1.56–1.70 Å, 0 to 1 Mg at 1.92–2.54 Å, 0 to 4 Na at 2.19–3.03 Å, 0 to 1 Ta at 1.84–2.24 Å, 0 to 1 S at 1.44–1.54 Å
Volume 2943.5 Å³ per formula unit, formation energy -55138 kJ/mol

---

Na6Mg8Ta4Si3S15O72
Space group P1 (No. 1), 108 atoms in the conventional cell
Cell: a = 8.556 Å, b = 8.571 Å, c = 22.138 Å, α = 89.82 °, β = 89.39 °, γ = 60.22 °
Na: neighbours 5 to 6 O at 2.28–2.94 Å
Mg: neighbours 6 O at 1.87–2.29 Å
Ta: neighbours 6 O at 1.81–2.15 Å
Si: neighbours 4 O at 1.54–1.74 Å
S: neighbours 4 O at 1.43–1.57 Å
O: neighbours 0 to 1 S at 1.43–1.57 Å, 0 to 1 Mg at 1.87–2.29 Å, 0 to 2 Na at 2.28–2.94 Å, 0 to 1 Ta at 1.81–2.15 Å, 0 to 1 Si at 1.54–1.74 Å
Volume 1409.0 Å³ per formula unit, formation energy -23310 kJ/mol

---

Na6Mg8Ta16Si15S21O144
Space group P1 (No. 1), 210 atoms in the conventional cell
Cell: a = 8.621 Å, b = 14.996 Å, c = 22.342 Å, α = 90.52 °, β = 90.05 °, γ = 90.06 °
Na: neighbours 5 to 6 O at 2.25–2.98 Å
Mg: neighbours 6 O at 1.88–2.42 Å
Ta: neighbours 6 O at 1.80–2.21 Å
Si: neighbours 4 O at 1.53–1.71 Å
S: neighbours 4 O at 1.42–1.55 Å
O: neighbours 0 to 1 Si at 1.53–1.71 Å, 0 to 1 Mg at 1.88–2.42 Å, 0 to 1 S at 1.42–1.55 Å, 0 to 1 Ta at 1.80–2.21 Å, 0 to 1 Na at 2.25–2.98 Å
Volume 2888.4 Å³ per formula unit, formation energy -49243 kJ/mol

---

Na18Mg4Ta8Si15S3O72
Space group P1 (No. 1), 120 atoms in the conventional cell
Cell: a = 8.902 Å, b = 8.909 Å, c = 21.931 Å, α = 89.97 °, β = 89.95 °, γ = 60.18 °
Na: neighbours 5 to 8 O at 2.20–3.05 Å
Mg: neighbours 6 O at 1.93–2.57 Å
Ta: neighbours 6 O at 1.85–2.25 Å
Si: neighbours 4 O at 1.56–1.71 Å
S: neighbours 4 O at 1.44–1.51 Å
O: neighbours 0 to 1 Si at 1.56–1.71 Å, 0 to 1 Mg at 1.93–2.57 Å, 0 to 3 Na at 2.20–3.05 Å, 0 to 1 S at 1.44–1.51 Å, 0 to 1 Ta at 1.85–2.25 Å
Volume 1509.0 Å³ per formula unit, formation energy -32129 kJ/mol

Crystal structures of Na2Si2O5 (±1.4 kcal/mol)

a) P2_1/c, 120.3 Å³ per formula unit, energy above the lowest 1.3 kcal/mol; a = 4.810 Å, b = 11.972 Å, c = 9.596 Å, β = 119.5 °
   Na: 5 to 6 O at 2.32–2.96 Å
   Si: 4 O at 1.58–1.64 Å
   O: 1 to 2 Si at 1.58–1.64 Å, 1 to 4 Na at 2.32–2.96 Å

b) Pca2_1, 108.1 Å³ per formula unit, energy above the lowest 3.2 kcal/mol; a = 9.385 Å, b = 5.539 Å, c = 8.317 Å
   Na: 6 to 7 O at 2.33–2.92 Å
   Si: 4 O at 1.57–1.65 Å
   O: 1 to 2 Si at 1.57–1.65 Å, 1 to 4 Na at 2.33–2.92 Å

c) P2_1/c, 115.6 Å³ per formula unit, energy above the lowest 0.0 kcal/mol; a = 8.083 Å, b = 4.820 Å, c = 12.228 Å, β = 104.0 °
   Na: 5 to 6 O at 2.29–2.57 Å
   Si: 4 O at 1.57–1.64 Å
   O: 1 to 2 Si at 1.57–1.64 Å, 1 to 4 Na at 2.29–2.57 Å

Crystal structures of NaSi6 (±7 meV/atom)

A) Cmcm, 131.7 Å³ per formula unit, energy above the lowest 0 meV/atom; a = 4.006 Å, b = 10.615 Å, c = 12.392 Å
   Na (0.500, 0.292, 0.250): 14 Si at 3.18–3.39 Å, 2 Na at 4.01 Å
   Si (0.500, 0.243, 0.949): 4 Si at 2.36 Å, 2 Na at 3.20 Å
   Si (0.000, 0.070, 0.155): 4 Si at 2.36–2.37 Å, 3 Na at 3.18–3.31 Å
   Si (0.500, 0.027, 0.906): 4 Si at 2.36–2.40 Å, 2 Na at 3.39 Å

B) P6/m, 109.4 Å³ per formula unit, energy above the lowest 293 meV/atom; a = 7.063 Å, c = 2.533 Å
   Na (0.000, 0.000, 0.500): 2 Na at 2.53 Å, 12 Si at 3.02 Å
   Si (0.145, 0.705, 0.000): 5 Si at 2.53–2.58 Å, 2 Na at 3.02 Å

Crystal structures of NaSi

a) C2/c, 46.7 Å³ per formula unit, energy above the lowest 0 meV/atom; a = 12.016 Å, b = 6.403 Å, c = 11.006 Å, β = 118.0 °
   Na (0.145, 0.833, 0.144): 6 Si at 3.01–3.46 Å, 8 Na at 3.38–4.07 Å
   Na (0.365, 0.091, 0.045): 5 Si at 2.85–3.20 Å, 8 Na at 3.19–4.14 Å
   Si (0.596, 0.545, 0.359): 3 Si at 2.38–2.42 Å, 5 Na at 3.01–3.19 Å
   Si (0.435, 0.804, 0.310): 3 Si at 2.38–2.47 Å, 6 Na at 2.85–3.46 Å
b) C2/c, 46.8 Å³ per formula unit, energy above the lowest 0 meV/atom; a = 11.999 Å, b = 6.445 Å, c = 10.978 Å, β = 118.1 °
   Na (0.866, 0.408, 0.047): 5 Si at 2.85–3.22 Å, 8 Na at 3.20–4.09 Å
   Na (0.354, 0.668, 0.357): 6 Si at 3.00–3.42 Å, 8 Na at 3.38–4.08 Å
   Si (0.097, 0.957, 0.358): 3 Si at 2.39–2.42 Å, 5 Na at 3.00–3.21 Å
   Si (0.064, 0.699, 0.189): 3 Si at 2.39–2.48 Å, 6 Na at 2.85–3.42 Å